## Relaxed crystal structure (calculated, ±0.7 kcal/mol per atom)

### NbS3
Space group P2_1/m (No. 11), 24 atoms in the conventional cell
Cell: a = 9.480 Å, b = 3.333 Å, c = 14.662 Å, β = 107.60 °
Nb ×2 at 0.5250 0.7500 0.3813
Nb ×2 at 0.1040 0.2500 0.2956
Nb ×2 at 0.8363 0.7500 0.0393
S ×2 at 0.7308 0.2500 0.3978
S ×2 at 0.5693 0.2500 0.2650
S ×2 at 0.6560 0.2500 0.0673
S ×2 at 0.6689 0.2500 0.9294
S ×2 at 0.3706 0.2500 0.4350
S ×2 at 0.0816 0.7500 0.4141
S ×2 at 0.9001 0.7500 0.2227
S ×2 at 0.2721 0.7500 0.2520
S ×2 at 0.0391 0.2500 0.0956
Volume 73.6 Å³ per formula unit, formation energy -85 kcal/mol


## Crystal structures of MgNb2P2S2 (±7 meV/atom)

a) Cm, 131.7 Å³ per formula unit, relative energy 70 meV/atom; a = 12.252 Å, b = 3.343 Å, c = 6.495 Å, β = 98.0 °
   Mg (0.145, 0.500, 0.039): 3 S at 2.49 Å, 2 P at 2.55–2.63 Å
   Nb (0.118, 0.000, 0.571): 4 P at 2.53–2.64 Å, 3 S at 2.54–2.57 Å, 1 Nb at 2.86 Å
   Nb (0.383, 0.500, 0.467): 4 P at 2.54–2.61 Å, 3 S at 2.54–2.57 Å, 1 Nb at 2.86 Å
   P (0.004, 0.500, 0.309): 4 Nb at 2.54–2.64 Å, 1 Mg at 2.63 Å
   P (0.496, 0.000, 0.723): 4 Nb at 2.53–2.61 Å, 1 Mg at 2.55 Å
   S (0.257, 0.500, 0.747): 1 Mg at 2.49 Å, 3 Nb at 2.54 Å
   S (0.243, 0.000, 0.283): 2 Mg at 2.49 Å, 3 Nb at 2.57 Å

b) C2/m, 126.5 Å³ per formula unit, relative energy 0 meV/atom; a = 11.898 Å, b = 3.320 Å, c = 6.797 Å, β = 109.6 °
   Mg (0.000, 0.000, 0.500): 2 S at 2.55 Å, 4 P at 2.65 Å
   Nb (0.870, 0.000, 0.945): 3 S at 2.51–2.55 Å, 4 P at 2.55–2.65 Å
   P (0.519, 0.000, 0.210): 4 Nb at 2.55–2.65 Å, 2 Mg at 2.65 Å
   S (0.714, 0.500, 0.756): 3 Nb at 2.51–2.55 Å, 1 Mg at 2.55 Å

c) C2/m, 120.6 Å³ per formula unit, relative energy 16 meV/atom; a = 14.047 Å, b = 3.396 Å, c = 5.234 Å, β = 105.0 °
   Mg (0.500, 0.000, 0.000): 2 S at 2.53 Å, 4 P at 2.59 Å
   Nb (0.197, 0.500, 0.788): 4 S at 2.49–2.73 Å, 2 P at 2.58 Å, 2 Nb at 2.89 Å
   P (0.447, 0.500, 0.311): 1 P at 2.15 Å, 2 Nb at 2.58 Å, 2 Mg at 2.59 Å
   S (0.321, 0.000, 0.743): 4 Nb at 2.49–2.73 Å, 1 Mg at 2.53 Å


## Nb sulfides (±0.03 eV per atom of the compound)

NbS: S per Nb 1.00; formation energy per Nb -2.26 eV; formation energy per S -2.26 eV. Nb3S4: S per Nb 1.33; formation energy per Nb -2.99 eV; formation energy per S -2.24 eV. Nb5S8: S per Nb 1.60; formation energy per Nb -3.29 eV; formation energy per S -2.06 eV. Nb3S5: S per Nb 1.67; formation energy per Nb -3.44 eV; formation energy per S -2.06 eV. NbS2: S per Nb 2.00; formation energy per Nb -3.48 eV; formation energy per S -1.74 eV. NbS3: S per Nb 3.00; formation energy per Nb -3.69 eV; formation energy per S -1.23 eV.

5 Nb3S4 + 4 S -> 3 Nb5S8: -4.49 ± 1.3 eV, or -1.12 per S
3 Nb5S8 + S → 5 Nb3S5: -2.22 ± 1.4 eV, or -2.22 per S
Nb3S5 + S → 3 NbS2: -0.12 ± 0.3 eV, or -0.12 per S
NbS2 + S → NbS3: -0.21 ± 0.14 eV, or -0.21 per S


## Crystal structures of Li8NbS6 (±10 kJ/mol)

a) R-3, 235.3 Å³ per formula unit, energy above the lowest 0.0 kJ/mol
   Li: 4 to 6 S at 2.35–2.77 Å
   Nb: 6 S at 2.53 Å
   S: 6 Li at 2.35–2.77 Å, 1 Nb at 2.53 Å
b) Cm, 272.6 Å³ per formula unit, energy above the lowest 43.8 kJ/mol
   Li: 4 S at 2.41–2.69 Å
   Nb: 4 S at 2.31–2.38 Å
   S: 0 to 1 Nb at 2.31–2.38 Å, 4 to 7 Li at 2.41–2.69 Å